## Crystal structures (calculated, ±0.05 eV per atom)

RhSe
Space group P6_3/mmc (No. 194), 4 atoms in the conventional cell
Cell: a = 3.684 Å, c = 5.627 Å
Rh ×2 at 0.0000 0.0000 0.0000
Se ×2 at 0.3333 0.6667 0.2500
Volume 33.1 Å³ per formula unit, formation energy -0.59 eV per formula unit

---

Rh3Se8
Space group R-3 (No. 148), 33 atoms in the conventional cell
Cell: a = 8.453 Å, c = 10.163 Å
Rh ×9 at 0.1667 0.3333 0.3333
Se ×18 at 0.9082 0.5882 0.2078
Se ×6 at 0.3333 0.6667 0.2871
Volume 209.6 Å³ per formula unit, formation energy -5.08 eV per formula unit

---

Rh3Se8
Space group P2_1/c (No. 14), 22 atoms in the conventional cell
Cell: a = 5.931 Å, b = 5.933 Å, c = 13.241 Å, β = 116.14 °
Rh ×4 at 0.2433 0.5107 0.7494
Rh ×2 at 0.0000 0.5000 0.0000
Se ×4 at 0.3081 0.3785 0.1920
Se ×4 at 0.8055 0.3900 0.6873
Se ×4 at 0.3271 0.3838 0.9414
Se ×4 at 0.8237 0.3831 0.4438
Volume 209.1 Å³ per formula unit, formation energy -5.07 eV per formula unit

---

Rh3Se
Space group P-1 (No. 2), 8 atoms in the conventional cell
Cell: a = 4.652 Å, b = 5.388 Å, c = 5.398 Å, α = 61.21 °, β = 80.92 °, γ = 77.83 °
Rh ×2 at 0.6902 0.2393 0.1063
Rh ×2 at 0.7985 0.1019 0.6698
Rh ×2 at 0.7555 0.6854 0.2178
Se ×2 at 0.2193 0.3355 0.3350
Volume 57.8 Å³ per formula unit, formation energy 0.12 eV per formula unit

---

RhSe2
Space group Pnma (No. 62), 24 atoms in the conventional cell
Cell: a = 20.764 Å, b = 3.711 Å, c = 5.919 Å
Rh ×4 at 0.0755 0.2500 0.0756
Rh ×4 at 0.3053 0.2500 0.0576
Se ×4 at 0.3594 0.2500 0.4315
Se ×4 at 0.2362 0.7500 0.1785
Se ×4 at 0.3793 0.7500 0.9571
Se ×4 at 0.0073 0.7500 0.2274
Volume 57.0 Å³ per formula unit, formation energy -1.51 eV per formula unit

---

Rh20Si13
Space group P-3 (No. 147), 33 atoms in the conventional cell
Cell: a = 11.799 Å, c = 3.600 Å
Si ×6 at 0.1663 0.5505 0.7493
Si ×1 at 0.0000 0.0000 0.5000
Si ×6 at 0.1088 0.7692 0.7475
Rh ×2 at 0.6667 0.3333 0.7466
Rh ×6 at 0.8171 0.8111 0.7485
Rh ×6 at 0.8725 0.6007 0.7531
Rh ×6 at 0.9297 0.3906 0.7517
Volume 434.1 Å³ per formula unit, formation energy -24.05 eV per formula unit

---

RhSi
Space group P2_13 (No. 198), 8 atoms in the conventional cell
Cell: a = 4.668 Å
Si ×4 at 0.1582 0.3418 0.6582
Rh ×4 at 0.8474 0.6526 0.3474
Volume 25.4 Å³ per formula unit, formation energy -1.57 eV per formula unit

---

RhSi
Space group Pm-3m (No. 221), 2 atoms in the conventional cell
Cell: a = 2.945 Å
Si ×1 at 0.5000 0.5000 0.5000
Rh ×1 at 0.0000 0.0000 0.0000
Volume 25.5 Å³ per formula unit, formation energy -0.99 eV per formula unit